Relaxed crystal structure (computed, ±0.03 eV per atom)

Sr4CaMn2Ga2O11
Space group P1 (No. 1), 20 atoms in the conventional cell
Cell: a = 5.506 Å, b = 5.756 Å, c = 9.178 Å, α = 79.24 °, β = 77.53 °, γ = 80.75 °
Sr ×1 at 0.9200 0.4440 0.2173; neighbours 9 O at 2.47–3.22 Å
Sr ×1 at 0.3530 0.8693 0.2571; neighbours 9 O at 2.43–3.24 Å
Sr ×1 at 0.4776 0.9450 0.8206; neighbours 7 O at 2.42–2.86 Å
Sr ×1 at 0.1009 0.5881 0.7710; neighbours 6 O at 2.43–2.85 Å
Ca ×1 at 0.8326 0.2900 0.5985; neighbours 6 O at 2.26–2.56 Å
Mn ×1 at 0.7928 0.8220 0.4517; neighbours 4 O at 1.77–2.03 Å
Mn ×1 at 0.3674 0.3468 0.4287; neighbours 5 O at 1.82–2.09 Å
Ga ×1 at 0.4495 0.3796 0.0097; neighbours 5 O at 1.85–2.29 Å
Ga ×1 at 0.9566 0.0056 0.9883; neighbours 4 O at 1.82–1.92 Å
O ×1 at 0.8811 0.9090 0.2538; neighbours 1 Mn at 1.77 Å, 4 Sr at 2.58–3.07 Å
O ×1 at 0.4724 0.4464 0.1953; neighbours 1 Ga at 1.85 Å, 1 Mn at 2.09 Å, 3 Sr at 2.51–3.01 Å
O ×1 at 0.6056 0.5125 0.8168; neighbours 1 Ga at 1.87 Å, 3 Sr at 2.48–2.85 Å, 1 Ca at 2.56 Å
O ×1 at 0.9929 0.0139 0.7748; neighbours 1 Ga at 1.92 Å, 1 Ca at 2.27 Å, 3 Sr at 2.43–2.86 Å
O ×1 at 0.5896 0.5572 0.4504; neighbours 2 Mn at 1.92–2.03 Å, 1 Ca at 2.31 Å, 2 Sr at 2.60–2.67 Å
O ×1 at 0.1332 0.1730 0.4063; neighbours 1 Mn at 1.82 Å, 1 Ca at 2.26 Å, 2 Sr at 2.43–2.47 Å
O ×1 at 0.0744 0.5984 0.5009; neighbours 2 Mn at 1.93–2.07 Å, 1 Ca at 2.32 Å, 3 Sr at 2.50–3.22 Å
O ×1 at 0.5694 0.0703 0.5354; neighbours 2 Mn at 1.89–2.01 Å, 1 Ca at 2.29 Å, 1 Sr at 2.54 Å
O ×1 at 0.1502 0.2509 0.9888; neighbours 2 Ga at 1.90–1.97 Å, 4 Sr at 2.54–3.24 Å
O ×1 at 0.1656 0.7177 0.0073; neighbours 2 Ga at 1.86–2.29 Å, 4 Sr at 2.49–3.02 Å
O ×1 at 0.6153 0.0603 0.0273; neighbours 2 Ga at 1.82–1.91 Å, 2 Sr at 2.42–2.46 Å
Volume 276.8 Å³ per formula unit, formation energy -51.21 eV per formula unit


Relaxed crystal structures (±0.05 eV per atom)

### SrCaIn2
Space group Fm-3m (No. 225), 16 atoms in the conventional cell
Cell: a = 7.849 Å
Sr ×4 at 0.5000 0.5000 0.0000; neighbours 8 In at 3.40 Å, 6 Ca at 3.92 Å
Ca ×4 at 0.0000 0.5000 0.0000; neighbours 8 In at 3.40 Å, 6 Sr at 3.92 Å
In ×8 at 0.2500 0.7500 0.7500; neighbours 4 Ca at 3.40 Å, 4 Sr at 3.40 Å
Volume 120.9 Å³ per formula unit, formation energy -1.91 eV per formula unit
Same arrangement of atoms: LaGdTl2, CaYPt2, BaSrHg2, Mg2LaDy

### Li5FeO3F
Space group C2/m (No. 12), 40 atoms in the conventional cell
Cell: a = 9.406 Å, b = 9.453 Å, c = 4.647 Å, β = 106.25 °
Li ×4 at 0.6435 0.0000 0.8778; neighbours 2 O at 1.92 Å, 2 F at 2.11 Å
Li ×8 at 0.8698 0.2145 0.1291; neighbours 3 O at 1.90–1.93 Å, 1 F at 2.01 Å
Li ×8 at 0.1279 0.2823 0.3818; neighbours 3 O at 1.90–1.94 Å, 1 F at 1.97 Å
Fe ×4 at 0.1279 0.0000 0.3652; neighbours 4 O at 1.97–2.04 Å
O ×4 at 0.0000 0.1459 0.5000; neighbours 4 Li at 1.93–1.94 Å, 2 Fe at 2.04 Å
O ×8 at 0.2478 0.8518 0.2485; neighbours 5 Li at 1.90–1.92 Å, 1 Fe at 1.97 Å
F ×4 at 0.0000 0.3551 0.0000; neighbours 6 Li at 1.97–2.11 Å
Volume 99.2 Å³ per formula unit, formation energy -21.44 eV per formula unit

### MgMn6O6F6
Space group P1 (No. 1), 19 atoms in the conventional cell
Cell: a = 2.997 Å, b = 5.193 Å, c = 14.190 Å, α = 83.17 °, β = 88.60 °, γ = 89.60 °
Mg ×1 at 0.0401 0.1916 0.8261; neighbours 3 F at 1.90–1.98 Å, 3 O at 1.92–2.34 Å
Mn ×1 at 0.0047 0.0832 0.0251; neighbours 4 O at 1.91–2.01 Å, 2 F at 2.27–2.29 Å
Mn ×1 at 0.0123 0.8517 0.3243; neighbours 3 O at 1.84–2.07 Å, 3 F at 1.91–2.28 Å
Mn ×1 at 0.9991 0.8811 0.6304; neighbours 2 O at 1.96–1.98 Å, 2 F at 2.01 Å
Mn ×1 at 0.4837 0.4669 0.1743; neighbours 2 O at 1.87–1.90 Å, 4 F at 1.96–2.12 Å
Mn ×1 at 0.5194 0.3822 0.4824; neighbours 4 O at 1.92–1.94 Å, 2 F at 2.21–2.41 Å
Mn ×1 at 0.5290 0.7028 0.8519; neighbours 3 O at 2.03–2.11 Å, 3 F at 2.14–2.19 Å
O ×1 at 0.4731 0.7328 0.2524; neighbours 3 Mn at 1.84–2.07 Å
O ×1 at 0.5138 0.0054 0.9385; neighbours 3 Mn at 2.00–2.11 Å, 2 Mg at 2.28–2.34 Å
O ×1 at 0.0372 0.8740 0.7700; neighbours 1 Mg at 1.92 Å, 3 Mn at 1.98–2.04 Å
O ×1 at 0.0243 0.5597 0.4170; neighbours 3 Mn at 1.89–1.94 Å
O ×1 at 0.0146 0.2089 0.5465; neighbours 3 Mn at 1.92–1.96 Å
O ×1 at 0.4983 0.2050 0.0911; neighbours 3 Mn at 1.90–1.92 Å
F ×1 at 0.5078 0.6676 0.5858; neighbours 3 Mn at 2.01–2.21 Å
F ×1 at 0.9624 0.6650 0.0978; neighbours 3 Mn at 1.99–2.29 Å
F ×1 at 0.0133 0.2583 0.2441; neighbours 3 Mn at 1.96–2.28 Å
F ×1 at 0.0215 0.4482 0.9192; neighbours 1 Mg at 1.98 Å, 3 Mn at 2.14–2.27 Å
F ×1 at 0.5511 0.0265 0.3878; neighbours 3 Mn at 1.91–2.41 Å
F ×1 at 0.5442 0.3727 0.7686; neighbours 2 Mg at 1.90 Å, 1 Mn at 2.19 Å
Volume 219.2 Å³ per formula unit, formation energy -46.39 eV per formula unit

### KYSnWO6
Space group F-43m (No. 216), 40 atoms in the conventional cell
Cell: a = 8.238 Å
K ×4 at 0.2500 0.7500 0.2500; neighbours 12 O at 2.92 Å
Y ×4 at 0.5000 0.0000 0.5000; neighbours 6 O at 2.21 Å
Sn ×4 at 0.2500 0.2500 0.2500; neighbours 12 O at 2.92 Å
W ×4 at 0.0000 0.0000 0.5000; neighbours 6 O at 1.91 Å
O ×24 at 0.2320 0.0000 0.5000; neighbours 1 W at 1.91 Å, 1 Y at 2.21 Å, 2 K at 2.92 Å, 2 Sn at 2.92 Å
Volume 139.7 Å³ per formula unit, formation energy -24.34 eV per formula unit
Same arrangement of atoms: NaSrCeWO6, SrCaDyBiO6, CaEuMnZrO6, NaTbEuSbO6

### CuHgO2
Space group C2/m (No. 12), 8 atoms in the conventional cell
Cell: a = 6.575 Å, b = 2.955 Å, c = 6.144 Å, β = 116.19 °
Cu ×2 at 0.5000 0.5000 0.5000; neighbours 4 O at 1.94 Å
Hg ×2 at 0.0000 0.5000 0.0000; neighbours 2 O at 2.02 Å
O ×4 at 0.5936 0.0000 0.7285; neighbours 2 Cu at 1.94 Å, 1 Hg at 2.02 Å
Volume 53.6 Å³ per formula unit, formation energy -2.43 eV per formula unit

### SmFe3Al9
Space group C2/m (No. 12), 26 atoms in the conventional cell
Cell: a = 5.043 Å, b = 12.520 Å, c = 6.700 Å, β = 111.35 °
Sm ×2 at 0.0000 0.0000 0.5000; neighbours 14 Al at 3.06–3.35 Å, 6 Fe at 3.37 Å
Al ×8 at 0.5954 0.8879 0.7141; neighbours 3 Fe at 2.50–2.56 Å, 7 Al at 2.64–2.91 Å, 2 Sm at 3.15–3.21 Å
Al ×8 at 0.3220 0.6775 0.1620; neighbours 3 Fe at 2.59–2.73 Å, 6 Al at 2.66–2.91 Å, 1 Sm at 3.06 Å
Al ×2 at 0.5000 0.5000 0.0000; neighbours 2 Fe at 2.52 Å, 8 Al at 2.64–2.76 Å, 2 Sm at 3.35 Å
Fe ×2 at 0.0000 0.5000 0.0000; neighbours 10 Al at 2.52–2.73 Å, 2 Sm at 3.38 Å
Fe ×4 at 0.7500 0.7500 0.5000; neighbours 8 Al at 2.50–2.66 Å, 2 Fe at 2.52 Å, 2 Sm at 3.37 Å
Volume 197.0 Å³ per formula unit, formation energy -4.68 eV per formula unit

### Ba3Mo2N2O6
Space group R-3m (No. 166), 39 atoms in the conventional cell
Cell: a = 5.945 Å, c = 21.364 Å
Ba ×6 at 0.0000 0.0000 0.2010; neighbours 1 N at 2.68 Å, 9 O at 2.72–3.04 Å
Ba ×3 at 0.6667 0.3333 0.3333; neighbours 6 O at 2.76 Å, 6 N at 3.44 Å
Mo ×6 at 0.3333 0.6667 0.2595; neighbours 1 N at 1.72 Å, 3 O at 1.83 Å
N ×6 at 0.6667 0.3333 0.0068; neighbours 1 Mo at 1.72 Å, 4 Ba at 2.68–3.44 Å
O ×18 at 0.1655 0.3310 0.1019; neighbours 1 Mo at 1.83 Å, 4 Ba at 2.72–3.04 Å
Volume 217.9 Å³ per formula unit, formation energy -29.71 eV per formula unit

### TbCl3O6
Space group P-1 (No. 2), 20 atoms in the conventional cell
Cell: a = 5.044 Å, b = 6.308 Å, c = 10.460 Å, α = 90.95 °, β = 97.58 °, γ = 90.79 °
Tb ×2 at 0.7505 0.6579 0.7487; neighbours 6 O at 2.23–2.30 Å, 6 Cl at 3.43–3.67 Å
Cl ×2 at 0.7767 0.2051 0.4758; neighbours 2 O at 1.55 Å, 2 Tb at 3.44–3.67 Å
Cl ×2 at 0.7173 0.2122 0.0230; neighbours 2 O at 1.55 Å, 2 Tb at 3.43–3.66 Å
Cl ×2 at 0.7531 0.7449 0.2519; neighbours 2 O at 1.56 Å, 2 Tb at 3.57–3.59 Å
O ×2 at 0.4441 0.8732 0.6347; neighbours 1 Cl at 1.56 Å, 1 Tb at 2.30 Å
O ×2 at 0.0690 0.8705 0.8675; neighbours 1 Cl at 1.57 Å, 1 Tb at 2.30 Å
O ×2 at 0.4409 0.3998 0.6821; neighbours 1 Cl at 1.56 Å, 1 Tb at 2.28 Å
O ×2 at 0.0377 0.3932 0.8081; neighbours 1 Cl at 1.57 Å, 1 Tb at 2.27 Å
O ×2 at 0.5341 0.7108 0.9194; neighbours 1 Cl at 1.55 Å, 1 Tb at 2.24 Å
O ×2 at 0.9701 0.7172 0.5809; neighbours 1 Cl at 1.55 Å, 1 Tb at 2.23 Å
Volume 164.9 Å³ per formula unit, formation energy -7.75 eV per formula unit